Relaxed crystal structures (calculated, ±0.07 eV/atom)

MgFe2O5
Space group Cc (No. 9), 32 atoms in the conventional cell
Cell: a = 9.638 Å, b = 5.074 Å, c = 6.920 Å, β = 110.30 °
Mg ×4 at 0.9994 0.0054 0.5031
Fe ×4 at 0.8771 0.5069 0.2893
Fe ×4 at 0.6361 0.0050 0.2145
O ×4 at 0.9080 0.3489 0.0505
O ×4 at 0.8084 0.1958 0.3359
O ×4 at 0.7056 0.6575 0.1663
O ×4 at 0.5759 0.8536 0.4330
O ×4 at 0.9923 0.7836 0.2535
Volume 79.3 Å³ per formula unit, formation energy -1.716 eV/atom

---

MgCo4Sb4S4
Space group R3 (No. 146), 39 atoms in the conventional cell
Cell: a = 8.286 Å, c = 11.370 Å
Mg ×3 at 0.3333 0.6667 0.3697
Co ×9 at 0.8431 0.6716 0.1765
Co ×3 at 0.0000 0.0000 0.4858
Sb ×9 at 0.3346 0.9241 0.0385
Sb ×3 at 0.3333 0.6667 0.5922
S ×9 at 0.9836 0.7441 0.5974
S ×3 at 0.0000 0.0000 0.1428
Volume 225.4 Å³ per formula unit, formation energy -0.244 eV/atom

---

Pb2MnReO6
Space group Fm-3m (No. 225), 40 atoms in the conventional cell
Cell: a = 8.018 Å
Mn ×4 at 0.0000 0.0000 0.0000
Re ×4 at 0.0000 0.5000 0.0000
Pb ×8 at 0.7500 0.7500 0.2500
O ×24 at 0.0000 0.0000 0.2627
Volume 128.9 Å³ per formula unit, formation energy -1.478 eV/atom

---

Th3Co4Sn13
Space group Pm-3n (No. 223), 40 atoms in the conventional cell
Cell: a = 9.522 Å
Th ×6 at 0.2500 0.0000 0.5000
Co ×8 at 0.2500 0.2500 0.2500
Sn ×2 at 0.0000 0.0000 0.0000
Sn ×24 at 0.0000 0.1558 0.3034
Volume 431.7 Å³ per formula unit, formation energy -0.401 eV/atom

---

CaU2B2O10
Space group P-1 (No. 2), 30 atoms in the conventional cell
Cell: a = 6.613 Å, b = 8.274 Å, c = 9.251 Å, α = 63.67 °, β = 84.25 °, γ = 89.84 °
Ca ×2 at 0.0835 0.6620 0.1744
U ×1 at 0.5000 0.5000 0.5000
U ×2 at 0.9430 0.8810 0.7394
U ×1 at 0.5000 0.0000 0.5000
B ×2 at 0.6607 0.6943 0.1076
B ×2 at 0.4231 0.8006 0.8945
O ×2 at 0.8290 0.7559 0.0004
O ×2 at 0.4279 0.1342 0.2332
O ×2 at 0.2693 0.5535 0.3983
O ×2 at 0.9431 0.0994 0.7437
O ×2 at 0.0638 0.3427 0.2539
O ×2 at 0.6920 0.6090 0.2664
O ×2 at 0.1889 0.9849 0.5200
O ×2 at 0.4662 0.7177 0.0573
O ×2 at 0.2225 0.8085 0.8783
O ×2 at 0.5087 0.7734 0.4946
Volume 225.4 Å³ per formula unit, formation energy -3.153 eV/atom

---

Rb3Ta
Space group I4/mmm (No. 139), 8 atoms in the conventional cell
Cell: a = 6.668 Å, c = 9.325 Å
Rb ×4 at 0.5000 0.0000 0.7500
Rb ×2 at 0.5000 0.5000 0.0000
Ta ×2 at 0.0000 0.0000 0.0000
Volume 207.3 Å³ per formula unit, formation energy 1.480 eV/atom